# Crystal structures of SrCu2SnS4 (computed, ±5 kJ/mol)

A) P3_221, 175.4 Å³ per formula unit, energy above the lowest 0.0 kJ/mol
   Sr: 8 S at 3.11–3.32 Å
   Cu: 4 S at 2.28–2.38 Å
   Sn: 4 S at 2.38 Å
   S: 2 Cu at 2.28–2.38 Å, 1 Sn at 2.39 Å, 2 Sr at 3.11–3.18 Å
   S: 2 Cu at 2.28–2.36 Å, 1 Sn at 2.38 Å, 2 Sr at 3.11–3.32 Å
B) P3_121, 175.3 Å³ per formula unit, energy above the lowest 0.0 kJ/mol
   Sr: 8 S at 3.11–3.32 Å
   Cu: 4 S at 2.28–2.38 Å
   Sn: 4 S at 2.38 Å
   S: 2 Cu at 2.28–2.38 Å, 1 Sn at 2.39 Å, 2 Sr at 3.11–3.18 Å
   S: 2 Cu at 2.28–2.36 Å, 1 Sn at 2.38 Å, 2 Sr at 3.11–3.32 Å